Crystal structures (computed, ±0.05 eV/atom)

MgThN6O26
Space group P1 (No. 1), 68 atoms in the conventional cell
Cell: a = 8.011 Å, b = 8.138 Å, c = 14.007 Å, α = 90.19 °, β = 103.75 °, γ = 97.72 °
Th: neighbours 12 O at 2.46–2.67 Å
Mg: neighbours 6 O at 1.98–2.26 Å
N: neighbours 3 O at 1.19–1.33 Å
O: neighbours 0 to 1 N at 1.19–1.33 Å, 0 to 1 Th at 2.46–2.67 Å, 0 to 1 Mg at 1.98–2.26 Å, 0 to 2 O at 1.21–1.29 Å
Volume 439.2 Å³ per formula unit, formation energy -0.524 eV/atom

---

MgTi6N4O6
Space group Cm (No. 8), 34 atoms in the conventional cell
Cell: a = 9.563 Å, b = 3.952 Å, c = 9.716 Å, β = 91.80 °
Mg ×2 at 0.4903 0.0000 0.7293; neighbours 2 N at 2.15–2.38 Å, 5 O at 2.21–2.49 Å
Ti ×2 at 0.1632 0.0000 0.5561; neighbours 2 N at 1.96–2.06 Å, 4 O at 1.99–2.09 Å
Ti ×2 at 0.1538 0.0000 0.9479; neighbours 2 O at 1.96–2.04 Å, 4 N at 2.00–2.28 Å
Ti ×2 at 0.2096 0.0000 0.2485; neighbours 2 N at 1.96–2.01 Å, 4 O at 1.96–2.04 Å
Ti ×2 at 0.2883 0.5000 0.7614; neighbours 3 O at 1.89–2.12 Å, 3 N at 1.90–1.99 Å
Ti ×2 at 0.3557 0.5000 0.0604; neighbours 3 O at 1.92–2.14 Å, 3 N at 2.02–2.30 Å
Ti ×2 at 0.3671 0.5000 0.4366; neighbours 4 O at 1.83–2.45 Å, 2 N at 2.03 Å
N ×2 at 0.3179 0.0000 0.4287; neighbours 4 Ti at 1.96–2.03 Å
N ×2 at 0.3172 0.0000 0.0807; neighbours 4 Ti at 1.96–2.02 Å
N ×2 at 0.2670 0.0000 0.7448; neighbours 4 Ti at 1.99–2.28 Å, 1 Mg at 2.15 Å
N ×2 at 0.1641 0.5000 0.9105; neighbours 4 Ti at 1.90–2.30 Å, 1 Mg at 2.38 Å
O ×2 at 0.0491 0.0000 0.1179; neighbours 3 Ti at 1.92–1.96 Å
O ×2 at 0.0486 0.0000 0.3817; neighbours 3 Ti at 1.83–2.04 Å
O ×2 at 0.4584 0.5000 0.6260; neighbours 3 Ti at 2.01–2.12 Å, 2 Mg at 2.23 Å
O ×2 at 0.4500 0.5000 0.8782; neighbours 3 Ti at 1.89–2.04 Å, 2 Mg at 2.49 Å
O ×2 at 0.1644 0.5000 0.5846; neighbours 4 Ti at 2.00–2.45 Å, 1 Mg at 2.21 Å
O ×2 at 0.2478 0.5000 0.2505; neighbours 4 Ti at 2.01–2.14 Å
Volume 183.5 Å³ per formula unit, formation energy -2.376 eV/atom

---

MgTi6N4O6
Space group Cm (No. 8), 34 atoms in the conventional cell
Cell: a = 9.584 Å, b = 3.933 Å, c = 9.768 Å, β = 91.07 °
Mg ×2 at 0.5052 0.0000 0.7706; neighbours 5 O at 2.05–2.49 Å, 2 N at 2.20–2.40 Å
Ti ×2 at 0.6589 0.5000 0.4384; neighbours 4 O at 1.98–2.09 Å, 2 N at 1.99–2.20 Å
Ti ×2 at 0.6460 0.5000 0.0675; neighbours 2 O at 1.93–2.15 Å, 4 N at 2.00–2.34 Å
Ti ×2 at 0.7107 0.5000 0.7453; neighbours 2 N at 1.93–1.97 Å, 4 O at 1.94–2.06 Å
Ti ×2 at 0.7933 0.0000 0.2437; neighbours 3 O at 1.97–2.13 Å, 3 N at 2.01–2.04 Å
Ti ×2 at 0.8474 0.0000 0.9504; neighbours 3 O at 1.90–2.27 Å, 3 N at 1.93–2.01 Å
Ti ×2 at 0.8613 0.0000 0.5429; neighbours 4 O at 1.83–2.49 Å, 2 N at 2.04 Å
N ×2 at 0.8320 0.5000 0.5898; neighbours 4 Ti at 1.93–2.20 Å, 1 Mg at 2.40 Å
N ×2 at 0.8288 0.5000 0.9120; neighbours 4 Ti at 1.97–2.34 Å, 1 Mg at 2.20 Å
N ×2 at 0.7390 0.5000 0.2523; neighbours 4 Ti at 1.99–2.04 Å
N ×2 at 0.6854 0.0000 0.0652; neighbours 4 Ti at 1.93–2.01 Å
O ×2 at 0.5407 0.5000 0.8710; neighbours 3 Ti at 2.02–2.15 Å, 2 Mg at 2.22 Å
O ×2 at 0.5496 0.5000 0.6217; neighbours 3 Ti at 1.94–2.09 Å, 2 Mg at 2.49 Å
O ×2 at 0.9534 0.0000 0.3803; neighbours 3 Ti at 1.83–2.04 Å
O ×2 at 0.9521 0.0000 0.1178; neighbours 3 Ti at 1.90–1.97 Å
O ×2 at 0.6779 0.0000 0.4282; neighbours 4 Ti at 1.98–2.13 Å
O ×2 at 0.7181 0.0000 0.7529; neighbours 4 Ti at 1.97–2.49 Å, 1 Mg at 2.05 Å
Volume 184.1 Å³ per formula unit, formation energy -2.386 eV/atom

---

MgTi6N4O6
Space group C2/m (No. 12), 34 atoms in the conventional cell
Cell: a = 9.704 Å, b = 3.984 Å, c = 9.706 Å, β = 92.52 °
Mg ×2 at 0.5000 0.0000 0.0000; neighbours 2 N at 1.97 Å, 4 O at 2.30 Å
Ti ×4 at 0.6942 0.5000 0.2522; neighbours 4 O at 1.95–2.02 Å, 2 N at 1.98–2.08 Å
Ti ×4 at 0.6717 0.5000 0.9274; neighbours 3 N at 2.00–2.03 Å, 3 O at 2.01–2.21 Å, 2 Ti at 2.84 Å
Ti ×4 at 0.6487 0.5000 0.5490; neighbours 3 O at 1.91–2.22 Å, 3 N at 2.01–2.05 Å
N ×4 at 0.8095 0.5000 0.4256; neighbours 4 Ti at 1.98–2.05 Å
N ×4 at 0.8187 0.5000 0.0826; neighbours 1 Mg at 1.97 Å, 4 Ti at 2.00–2.08 Å
O ×4 at 0.7689 0.5000 0.7487; neighbours 4 Ti at 2.01–2.22 Å
O ×4 at 0.5446 0.5000 0.1109; neighbours 3 Ti at 1.95–2.21 Å, 2 Mg at 2.30 Å
O ×4 at 0.5413 0.5000 0.3797; neighbours 3 Ti at 1.91–2.00 Å
Volume 187.5 Å³ per formula unit, formation energy -2.337 eV/atom

---

Mg2OsN3
Space group Cmc2_1 (No. 36), 24 atoms in the conventional cell
Cell: a = 10.094 Å, b = 5.902 Å, c = 5.122 Å
Mg ×8 at 0.1636 0.3241 0.5217; neighbours 4 N at 2.08–2.12 Å
Os ×4 at 0.0000 0.8087 0.5116; neighbours 4 N at 1.86–1.97 Å
N ×8 at 0.1574 0.3310 0.1097; neighbours 1 Os at 1.86 Å, 3 Mg at 2.08–2.11 Å
N ×4 at 0.0000 0.8767 0.1375; neighbours 2 Os at 1.96 Å, 2 Mg at 2.12 Å
Volume 76.3 Å³ per formula unit, formation energy -0.171 eV/atom

---

Mg4P6N12S
Space group I-43m (No. 217), 46 atoms in the conventional cell
Cell: a = 8.257 Å
Mg ×8 at 0.6707 0.3293 0.6707; neighbours 3 N at 2.06 Å, 1 S at 2.44 Å
P ×12 at 0.5000 0.0000 0.7500; neighbours 4 N at 1.63 Å
S ×2 at 0.5000 0.5000 0.5000; neighbours 4 Mg at 2.44 Å
N ×24 at 0.6425 0.6425 0.0833; neighbours 2 P at 1.63 Å, 1 Mg at 2.06 Å
Volume 281.5 Å³ per formula unit, formation energy -0.961 eV/atom
Same arrangement of atoms: Cd4P6N12S, Zn4P6N12S, Cd4Al6TeO12, Cd4Al6SO12

---

MgPbN2
Space group Pna2_1 (No. 33), 16 atoms in the conventional cell
Cell: a = 6.056 Å, b = 6.982 Å, c = 5.621 Å
Mg ×4 at 0.5827 0.8751 0.0017; neighbours 4 N at 2.09 Å
Pb ×4 at 0.5868 0.3750 0.0033; neighbours 4 N at 2.16–2.18 Å
N ×4 at 0.5871 0.3693 0.3912; neighbours 2 Mg at 2.09 Å, 2 Pb at 2.17 Å
N ×4 at 0.5773 0.8812 0.3738; neighbours 2 Mg at 2.09 Å, 2 Pb at 2.16 Å
Volume 59.4 Å³ per formula unit, formation energy 0.060 eV/atom

---

MgPb2N2
Space group P-3m1 (No. 164), 5 atoms in the conventional cell
Cell: a = 3.331 Å, c = 8.876 Å
Mg ×1 at 0.0000 0.0000 0.5000; neighbours 6 N at 2.30 Å
Pb ×2 at 0.6667 0.3333 0.7949; neighbours 3 N at 2.35 Å
N ×2 at 0.6667 0.3333 0.3575; neighbours 3 Mg at 2.30 Å, 3 Pb at 2.35 Å
Volume 85.3 Å³ per formula unit, formation energy 0.046 eV/atom
Same arrangement of atoms: Ba2SrN2

* * *

Crystal structures (±1.2 kcal/mol per atom)

Mg2PdN2
Space group I4/mmm (No. 139), 10 atoms in the conventional cell
Cell: a = 3.028 Å, c = 12.681 Å
Mg ×4 at 0.0000 0.0000 0.3313; neighbours 5 N at 2.15–2.21 Å
Pd ×2 at 0.5000 0.5000 0.5000; neighbours 2 N at 1.99 Å
N ×4 at 0.5000 0.5000 0.6566; neighbours 1 Pd at 1.99 Å, 5 Mg at 2.15–2.21 Å
Volume 58.1 Å³ per formula unit, formation energy -35 kcal/mol

MgReN2
Space group P2_1 (No. 4), 16 atoms in the conventional cell
Cell: a = 5.677 Å, b = 5.095 Å, c = 6.604 Å, β = 94.74 °
Mg ×2 at 0.0004 0.0281 0.3964; neighbours 4 N at 2.06–2.17 Å
Mg ×2 at 0.5224 0.5090 0.8574; neighbours 4 N at 2.07–2.20 Å
Re ×2 at 0.9647 0.9884 0.9025; neighbours 4 N at 1.85–2.01 Å
Re ×2 at 0.5230 0.5076 0.3959; neighbours 4 N at 1.93–2.11 Å
N ×2 at 0.8613 0.3625 0.8531; neighbours 2 Re at 1.93–2.01 Å, 2 Mg at 2.06 Å
N ×2 at 0.6787 0.8445 0.4115; neighbours 2 Re at 1.93–1.96 Å, 2 Mg at 2.06–2.20 Å
N ×2 at 0.8570 0.3920 0.3072; neighbours 2 Re at 1.85–2.11 Å, 2 Mg at 2.09–2.17 Å
N ×2 at 0.6218 0.9080 0.8734; neighbours 2 Re at 1.96–1.98 Å, 2 Mg at 2.08–2.11 Å
Volume 47.6 Å³ per formula unit, formation energy -9 kcal/mol

Mg2RuN3
Space group C2/c (No. 15), 48 atoms in the conventional cell
Cell: a = 3.836 Å, b = 10.419 Å, c = 14.826 Å, β = 95.68 °
Mg ×8 at 0.6728 0.2251 0.3467; neighbours 5 N at 2.11–2.24 Å
Mg ×8 at 0.7587 0.1121 0.0219; neighbours 5 N at 2.09–2.21 Å
Ru ×8 at 0.7994 0.4452 0.1666; neighbours 4 N at 1.86–1.95 Å
N ×4 at 0.5000 0.0759 0.2500; neighbours 2 Ru at 1.95 Å, 2 Mg at 2.17 Å
N ×8 at 0.8154 0.2822 0.1044; neighbours 1 Ru at 1.94 Å, 4 Mg at 2.11–2.17 Å
N ×8 at 0.7681 0.4430 0.5683; neighbours 1 Ru at 1.86 Å, 4 Mg at 2.09–2.21 Å
N ×4 at 0.5000 0.3830 0.2500; neighbours 2 Ru at 1.88 Å, 2 Mg at 2.24 Å
Volume 73.7 Å³ per formula unit, formation energy -8 kcal/mol

Mg3SbN
Space group Pm-3m (No. 221), 5 atoms in the conventional cell
Cell: a = 4.330 Å
Mg ×3 at 0.5000 0.0000 0.0000; neighbours 2 N at 2.17 Å, 4 Sb at 3.06 Å
Sb ×1 at 0.5000 0.5000 0.5000; neighbours 12 Mg at 3.06 Å
N ×1 at 0.0000 0.0000 0.0000; neighbours 6 Mg at 2.17 Å
Volume 81.2 Å³ per formula unit, formation energy -89 kcal/mol